Relaxed crystal structures (computed, ±0.05 eV per atom)

Tm5Pd2In4
Space group Pbam (No. 55), 22 atoms in the conventional cell
Cell: a = 7.925 Å, b = 17.915 Å, c = 3.540 Å
Tm ×2 at 0.5000 0.5000 0.0000
Tm ×4 at 0.7427 0.2805 0.0000
Tm ×4 at 0.6218 0.0815 0.0000
In ×4 at 0.7075 0.9313 0.5000
In ×4 at 0.5754 0.6501 0.5000
Pd ×4 at 0.5274 0.1956 0.5000
Volume 251.3 Å³ per formula unit, formation energy -8.82 eV per formula unit

CeSe2
Space group P1 (No. 1), 48 atoms in the conventional cell
Cell: a = 8.652 Å, b = 11.580 Å, c = 14.238 Å, α = 80.70 °, β = 87.68 °, γ = 84.10 °
Ce ×1 at 0.0925 0.2984 0.6254
Ce ×1 at 0.5864 0.7704 0.8896
Ce ×1 at 0.7229 0.7939 0.3482
Ce ×1 at 0.5084 0.0750 0.1059
Ce ×1 at 0.6217 0.5609 0.1530
Ce ×1 at 0.9755 0.1719 0.3759
Ce ×1 at 0.5411 0.4078 0.8554
Ce ×1 at 0.8298 0.8536 0.6306
Ce ×1 at 0.1157 0.6076 0.4297
Ce ×1 at 0.0119 0.2397 0.0466
Ce ×1 at 0.6484 0.4284 0.5387
Ce ×1 at 0.1186 0.7226 0.9952
Ce ×1 at 0.8679 0.0657 0.8350
Ce ×1 at 0.3408 0.9613 0.6347
Ce ×1 at 0.1310 0.9039 0.2126
Ce ×1 at 0.5021 0.1193 0.3605
Se ×1 at 0.5406 0.5869 0.3530
Se ×1 at 0.2142 0.1659 0.2100
Se ×1 at 0.4193 0.3168 0.6779
Se ×1 at 0.9182 0.8021 0.8351
Se ×1 at 0.2956 0.5039 0.6082
Se ×1 at 0.0442 0.4921 0.9784
Se ×1 at 0.0389 0.9781 0.0150
Se ×1 at 0.5738 0.9041 0.5019
Se ×1 at 0.6383 0.8220 0.0845
Se ×1 at 0.2605 0.1711 0.4857
Se ×1 at 0.3232 0.2250 0.9342
Se ×1 at 0.0167 0.8928 0.4212
Se ×1 at 0.7101 0.2046 0.9729
Se ×1 at 0.1631 0.7866 0.5539
Se ×1 at 0.3590 0.8854 0.0364
Se ×1 at 0.6946 0.1974 0.4881
Se ×1 at 0.0108 0.0527 0.6510
Se ×1 at 0.5856 0.9981 0.7556
Se ×1 at 0.8107 0.0288 0.2493
Se ×1 at 0.4314 0.9118 0.2837
Se ×1 at 0.7679 0.5287 0.9662
Se ×1 at 0.9625 0.4024 0.4374
Se ×1 at 0.4122 0.5673 0.9947
Se ×1 at 0.8185 0.6422 0.5332
Se ×1 at 0.3053 0.6287 0.2575
Se ×1 at 0.8182 0.3393 0.2078
Se ×1 at 0.7982 0.3316 0.7269
Se ×1 at 0.2995 0.7413 0.7746
Se ×1 at 0.0883 0.2608 0.8405
Se ×1 at 0.5508 0.6573 0.7238
Se ×1 at 0.9635 0.6875 0.2109
Se ×1 at 0.5517 0.3066 0.1933
Volume 87.5 Å³ per formula unit, formation energy -5.24 eV per formula unit